Crystal structure (computed, ±3 kJ/mol per atom)

### MgMo4Te4Se2S2
Space group R3m (No. 160), 39 atoms in the conventional cell
Cell: a = 3.355 Å, c = 87.665 Å
Mg ×3; neighbours 1 Se at 2.82 Å, 1 Te at 3.07 Å
Te ×3; neighbours 3 Mo at 2.69 Å
Te ×3; neighbours 3 Mo at 2.68 Å, 1 Mg at 3.07 Å
Te ×3; neighbours 3 Mo at 2.69 Å
Te ×3; neighbours 3 Mo at 2.69 Å
Mo ×3; neighbours 6 Se at 2.54 Å
Mo ×3; neighbours 6 S at 2.45 Å
Mo ×3; neighbours 6 Te at 2.69 Å, 6 Mo at 3.35 Å
Mo ×3; neighbours 6 Te at 2.68 Å, 6 Mo at 3.35 Å
Se ×3; neighbours 3 Mo at 2.54 Å, 1 Mg at 2.82 Å
Se ×3; neighbours 3 Mo at 2.54 Å
S ×3; neighbours 3 Mo at 2.45 Å
S ×3; neighbours 3 Mo at 2.45 Å
Volume 284.8 Å³ per formula unit, formation energy -608 kJ/mol


Polymorphs of MgCo2Mo2Te2O12 (±7 meV/atom)

a) P1, 259.4 Å³ per formula unit, energy above the lowest 0 meV/atom
   Mg: 4 O at 1.94–1.97 Å
   Co: 6 O at 2.03–2.31 Å
   Te: 4 O at 1.88–2.09 Å
   Mo: 5 to 6 O at 1.79–2.70 Å
   O: 0 to 1 Mo at 1.79–2.70 Å, 0 to 1 Te at 1.88–2.09 Å, 0 to 2 Co at 2.03–2.31 Å, 0 to 1 Mg at 1.94–1.97 Å
b) P1, 261.1 Å³ per formula unit, energy above the lowest 0 meV/atom
   Mg: 4 O at 1.93–1.97 Å
   Co: 6 O at 2.05–2.23 Å
   Te: 4 O at 1.87–2.09 Å
   Mo: 5 O at 1.77–2.42 Å
   O: 0 to 1 Mo at 1.77–2.42 Å, 0 to 1 Te at 1.87–2.09 Å, 0 to 2 Co at 2.05–2.23 Å, 0 to 1 Mg at 1.93–1.97 Å


Lowest-energy products of mixtures of solids, 0 K

MoTe2 + PbTe: no products of lower energy found
IrS2 + Ac2S3: no products of lower energy found
3 FeCl2 + 2 Dy -> 3 Fe + 2 DyCl3   -236 ± 5 kcal/mol
SmI3 + BaI2: no products of lower energy found